# Relaxed crystal structure (calculated, ±3 kJ/mol per atom)

### CoO
Space group Fm-3m (No. 225), 8 atoms in the conventional cell
Cell: a = 4.239 Å
Co ×4; neighbours 6 O at 2.12 Å
O ×4; neighbours 6 Co at 2.12 Å
Volume 19.0 Å³ per formula unit, formation energy -231 kJ/mol